## Relaxed crystal structures (computed, ±0.05 eV per atom)

### Li4Mn5TiO12
Space group P1 (No. 1), 22 atoms in the conventional cell
Cell: a = 4.984 Å, b = 5.013 Å, c = 10.063 Å, α = 79.82 °, β = 88.76 °, γ = 64.13 °
Li ×1 at 0.1500 0.6632 0.7398; neighbours 5 O at 1.98–2.26 Å
Li ×1 at 0.6976 0.0213 0.2431; neighbours 5 O at 2.02–2.17 Å
Li ×1 at 0.4926 0.0200 0.7418; neighbours 5 O at 1.99–2.38 Å
Li ×1 at 0.0486 0.3507 0.2438; neighbours 5 O at 2.03–2.21 Å
Ti ×1 at 0.0162 0.0841 0.9903; neighbours 6 O at 1.89–2.05 Å, 2 Mn at 2.83 Å
Mn ×1 at 0.7780 0.7412 0.5076; neighbours 6 O at 1.89–2.29 Å, 1 Mn at 2.82 Å
Mn ×1 at 0.3514 0.4120 0.0055; neighbours 6 O at 1.87–2.23 Å, 1 Mn at 2.81 Å, 1 Ti at 2.83 Å
Mn ×1 at 0.6821 0.7445 0.0082; neighbours 6 O at 1.87–2.26 Å, 1 Mn at 2.81 Å, 1 Ti at 2.84 Å
Mn ×1 at 0.1048 0.0808 0.5034; neighbours 6 O at 1.88–1.94 Å, 1 Mn at 2.82 Å
Mn ×1 at 0.4323 0.4242 0.4898; neighbours 6 O at 1.90–2.35 Å
O ×1 at 0.9929 0.7333 0.1134; neighbours 2 Mn at 1.87–2.23 Å, 1 Ti at 2.01 Å, 2 Li at 2.03–2.16 Å
O ×1 at 0.6935 0.0875 0.8940; neighbours 1 Ti at 1.89 Å, 2 Mn at 1.91–2.23 Å, 1 Li at 2.00 Å
O ×1 at 0.7792 0.4436 0.4067; neighbours 3 Mn at 1.94 Å, 1 Li at 2.08 Å
O ×1 at 0.3866 0.1570 0.3901; neighbours 3 Mn at 1.90–2.29 Å, 2 Li at 2.03–2.10 Å
O ×1 at 0.4347 0.7192 0.5970; neighbours 3 Mn at 1.93–1.98 Å, 2 Li at 2.07–2.38 Å
O ×1 at 0.8264 0.9939 0.6143; neighbours 3 Mn at 1.89–2.35 Å, 2 Li at 1.99–2.05 Å
O ×1 at 0.1713 0.3315 0.6092; neighbours 3 Mn at 1.90–2.22 Å, 2 Li at 1.99–2.26 Å
O ×1 at 0.3324 0.0740 0.1115; neighbours 2 Mn at 1.87–2.21 Å, 1 Ti at 1.99 Å, 2 Li at 2.13–2.17 Å
O ×1 at 0.7084 0.3598 0.1033; neighbours 2 Mn at 1.94 Å, 2 Li at 2.02–2.21 Å, 1 Ti at 2.05 Å
O ×1 at 0.0385 0.4313 0.8926; neighbours 1 Ti at 1.89 Å, 2 Mn at 1.91–2.26 Å, 1 Li at 1.98 Å
O ×1 at 0.3392 0.7853 0.9005; neighbours 2 Mn at 1.96 Å, 1 Ti at 1.99 Å, 2 Li at 2.14–2.19 Å
O ×1 at 0.0431 0.8417 0.3942; neighbours 3 Mn at 1.88–2.21 Å, 1 Li at 2.09 Å
Volume 222.2 Å³ per formula unit, formation energy -49.65 eV per formula unit

### CuH6C2SeCl
Space group P2_1/c (No. 14), 44 atoms in the conventional cell
Cell: a = 7.020 Å, b = 6.727 Å, c = 11.096 Å, β = 95.34 °
Cu ×4 at 0.9902 0.5596 0.6228; neighbours 2 Cl at 2.30–2.41 Å, 2 Se at 2.37–2.43 Å
H ×4 at 0.1178 0.6015 0.9498; neighbours 1 C at 1.09 Å
H ×4 at 0.3534 0.7002 0.9440; neighbours 1 C at 1.09 Å
H ×4 at 0.2801 0.4801 0.8593; neighbours 1 C at 1.09 Å
H ×4 at 0.3534 0.9984 0.6473; neighbours 1 C at 1.09 Å
H ×4 at 0.4772 0.9082 0.7853; neighbours 1 C at 1.09 Å
H ×4 at 0.4383 0.7467 0.6562; neighbours 1 C at 1.09 Å
C ×4 at 0.3819 0.8697 0.7057; neighbours 3 H at 1.09 Å, 1 Se at 1.94 Å
C ×4 at 0.2357 0.6219 0.8940; neighbours 3 H at 1.09 Å, 1 Se at 1.94 Å
Se ×4 at 0.1385 0.7926 0.7612; neighbours 2 C at 1.94 Å, 2 Cu at 2.37–2.43 Å
Cl ×4 at 0.7692 0.6370 0.4630; neighbours 2 Cu at 2.30–2.41 Å
Volume 130.4 Å³ per formula unit, formation energy -2.86 eV per formula unit

### LaSnPS2O12
Space group Cc (No. 9), 204 atoms in the conventional cell
Cell: a = 15.449 Å, b = 8.875 Å, c = 22.841 Å, β = 90.34 °
La ×4 at 0.0004 0.0094 0.6269; neighbours 6 O at 2.26–2.45 Å
La ×4 at 0.1689 0.5079 0.2949; neighbours 6 O at 2.24–2.46 Å
La ×4 at 0.3273 0.0024 0.9619; neighbours 6 O at 2.25–2.48 Å
Sn ×4 at 0.4996 0.4963 0.3486; neighbours 6 O at 1.96–2.08 Å
Sn ×4 at 0.1654 0.4972 0.0160; neighbours 6 O at 1.96–2.07 Å
Sn ×4 at 0.3315 0.0162 0.6827; neighbours 6 O at 1.96–2.07 Å
P ×4 at 0.3841 0.3243 0.7504; neighbours 4 O at 1.50–1.56 Å
P ×4 at 0.1336 0.7696 0.4172; neighbours 4 O at 1.51–1.56 Å
P ×4 at 0.2105 0.8126 0.0834; neighbours 4 O at 1.50–1.56 Å
S ×4 at 0.4687 0.7783 0.7491; neighbours 4 O at 1.45–1.49 Å
S ×4 at 0.1530 0.9148 0.7512; neighbours 4 O at 1.44–1.49 Å
S ×4 at 0.0448 0.3139 0.4180; neighbours 4 O at 1.44–1.50 Å
S ×4 at 0.3170 0.4099 0.4178; neighbours 4 O at 1.45–1.49 Å
S ×4 at 0.3013 0.2641 0.0863; neighbours 4 O at 1.45–1.49 Å
S ×4 at 0.4864 0.9080 0.0827; neighbours 4 O at 1.44–1.49 Å
O ×4 at 0.0132 0.2012 0.7022; neighbours 1 S at 1.45 Å, 1 La at 2.43 Å
O ×4 at 0.4180 0.4109 0.6989; neighbours 1 P at 1.50 Å, 1 La at 2.26 Å
O ×4 at 0.1073 0.9177 0.6960; neighbours 1 S at 1.44 Å, 1 La at 2.42 Å
O ×4 at 0.4444 0.3282 0.2970; neighbours 1 S at 1.49 Å, 1 Sn at 2.08 Å
O ×4 at 0.1085 0.9934 0.2968; neighbours 1 S at 1.49 Å, 1 Sn at 2.06 Å
O ×4 at 0.4471 0.6605 0.3035; neighbours 1 P at 1.56 Å, 1 Sn at 1.96 Å
O ×4 at 0.1668 0.6837 0.3651; neighbours 1 P at 1.51 Å, 1 La at 2.24 Å
O ×4 at 0.0697 0.4053 0.3688; neighbours 1 S at 1.44 Å, 1 La at 2.46 Å
O ×4 at 0.2591 0.3860 0.3686; neighbours 1 S at 1.45 Å, 1 La at 2.43 Å
O ×4 at 0.1103 0.3385 0.9684; neighbours 1 P at 1.56 Å, 1 Sn at 1.97 Å
O ×4 at 0.2748 0.4984 0.9643; neighbours 1 S at 1.49 Å, 1 Sn at 2.07 Å
O ×4 at 0.1058 0.6656 0.9685; neighbours 1 S at 1.50 Å, 1 Sn at 2.06 Å
O ×4 at 0.3436 0.1935 0.0370; neighbours 1 S at 1.45 Å, 1 La at 2.42 Å
O ×4 at 0.2484 0.9089 0.0358; neighbours 1 P at 1.50 Å, 1 La at 2.25 Å
O ×4 at 0.4373 0.9068 0.0290; neighbours 1 S at 1.44 Å, 1 La at 2.43 Å
O ×4 at 0.2769 0.8483 0.6319; neighbours 1 S at 1.49 Å, 1 Sn at 2.07 Å
O ×4 at 0.4397 0.0102 0.6301; neighbours 1 S at 1.49 Å, 1 Sn at 2.07 Å
O ×4 at 0.2649 0.1714 0.6407; neighbours 1 P at 1.56 Å, 1 Sn at 1.97 Å
O ×4 at 0.3572 0.6210 0.6113; neighbours 1 S at 1.45 Å, 1 La at 2.45 Å
O ×4 at 0.0081 0.7440 0.6010; neighbours 1 S at 1.45 Å, 1 La at 2.43 Å
O ×4 at 0.1166 0.1489 0.5939; neighbours 1 P at 1.51 Å, 1 La at 2.31 Å
O ×4 at 0.0451 0.8427 0.4022; neighbours 1 P at 1.55 Å, 1 Sn at 1.96 Å
O ×4 at 0.0550 0.1507 0.4045; neighbours 1 S at 1.49 Å, 1 Sn at 2.06 Å
O ×4 at 0.3916 0.5049 0.4010; neighbours 1 S at 1.48 Å, 1 Sn at 2.06 Å
O ×4 at 0.0222 0.6004 0.2719; neighbours 1 S at 1.45 Å, 1 La at 2.46 Å
O ×4 at 0.1652 0.2386 0.2714; neighbours 1 S at 1.45 Å, 1 La at 2.45 Å
O ×4 at 0.2937 0.6251 0.2660; neighbours 1 P at 1.51 Å, 1 La at 2.29 Å
O ×4 at 0.2168 0.3287 0.0684; neighbours 1 S at 1.48 Å, 1 Sn at 2.07 Å
O ×4 at 0.2216 0.6436 0.0679; neighbours 1 P at 1.55 Å, 1 Sn at 1.96 Å
O ×4 at 0.0666 0.4987 0.0758; neighbours 1 S at 1.49 Å, 1 Sn at 2.05 Å
O ×4 at 0.1992 0.1139 0.9363; neighbours 1 P at 1.51 Å, 1 La at 2.29 Å
O ×4 at 0.3464 0.7337 0.9408; neighbours 1 S at 1.45 Å, 1 La at 2.45 Å
O ×4 at 0.4566 0.1541 0.9358; neighbours 1 S at 1.45 Å, 1 La at 2.48 Å
O ×4 at 0.3840 0.8363 0.7282; neighbours 1 S at 1.48 Å, 1 Sn at 2.07 Å
O ×4 at 0.3879 0.1527 0.7384; neighbours 1 P at 1.55 Å, 1 Sn at 1.96 Å
O ×4 at 0.2379 0.9915 0.7456; neighbours 1 S at 1.48 Å, 1 Sn at 2.06 Å
Volume 261.0 Å³ per formula unit, formation energy -37.36 eV per formula unit

### Ba2LaBiO6
Space group C2/m (No. 12), 20 atoms in the conventional cell
Cell: a = 10.642 Å, b = 6.159 Å, c = 6.235 Å, β = 125.14 °
Ba ×4 at 0.7475 0.5000 0.2395; neighbours 12 O at 2.69–3.55 Å
La ×2 at 0.5000 0.5000 0.5000; neighbours 6 O at 2.35 Å
Bi ×2 at 0.5000 0.0000 0.0000; neighbours 6 O at 2.09 Å
O ×8 at 0.5428 0.2381 0.8105; neighbours 1 Bi at 2.09 Å, 1 La at 2.35 Å, 4 Ba at 2.79–3.44 Å
O ×4 at 0.2334 0.5000 0.3105; neighbours 1 Bi at 2.09 Å, 1 La at 2.36 Å, 4 Ba at 2.69–3.55 Å
Volume 167.1 Å³ per formula unit, formation energy -26.40 eV per formula unit

### SmCu
Space group Pnma (No. 62), 8 atoms in the conventional cell
Cell: a = 7.153 Å, b = 4.459 Å, c = 5.604 Å
Sm ×4 at 0.1780 0.7500 0.1320; neighbours 7 Cu at 2.92–3.04 Å, 10 Sm at 3.69–4.46 Å
Cu ×4 at 0.0351 0.7500 0.6220; neighbours 2 Cu at 2.66 Å, 7 Sm at 2.92–3.04 Å
Volume 44.7 Å³ per formula unit, formation energy -0.39 eV per formula unit

### PdBO3
Space group P1 (No. 1), 5 atoms in the conventional cell
Cell: a = 3.053 Å, b = 4.140 Å, c = 4.476 Å, α = 65.25 °, β = 82.96 °, γ = 80.97 °
B ×1 at 0.6090 0.5656 0.5853; neighbours 3 O at 1.36–1.41 Å
Pd ×1 at 0.9812 0.2126 0.1253; neighbours 6 O at 2.00–2.31 Å
O ×1 at 0.9358 0.3007 0.5853; neighbours 1 B at 1.36 Å, 2 Pd at 2.22–2.31 Å
O ×1 at 0.4519 0.5509 0.8999; neighbours 1 B at 1.41 Å, 2 Pd at 2.02 Å
O ×1 at 0.5222 0.8701 0.3042; neighbours 1 B at 1.38 Å, 2 Pd at 2.00 Å
Volume 50.6 Å³ per formula unit, formation energy -6.58 eV per formula unit

### CaBi2O5
Space group Pbca (No. 61), 64 atoms in the conventional cell
Cell: a = 5.615 Å, b = 16.392 Å, c = 10.457 Å
Ca ×8 at 0.5044 0.5903 0.8549; neighbours 6 O at 2.25–2.43 Å
Bi ×8 at 0.0539 0.4383 0.8771; neighbours 6 O at 2.01–2.19 Å
Bi ×8 at 0.9748 0.7401 0.3527; neighbours 5 O at 2.13–2.49 Å
O ×8 at 0.9145 0.3280 0.8106; neighbours 3 Bi at 2.09–2.49 Å
O ×8 at 0.1488 0.9439 0.4555; neighbours 2 Bi at 2.09–2.16 Å, 1 Ca at 2.33 Å
O ×8 at 0.2474 0.8152 0.2670; neighbours 2 Bi at 2.16 Å, 2 Ca at 2.31–2.43 Å
O ×8 at 0.7789 0.4934 0.7710; neighbours 2 Bi at 2.10–2.19 Å, 2 Ca at 2.38–2.42 Å
O ×8 at 0.3256 0.1227 0.4567; neighbours 2 Bi at 2.01–2.48 Å, 1 Ca at 2.25 Å
Volume 120.3 Å³ per formula unit, formation energy -13.07 eV per formula unit

### Ba2ZnPb
Space group Fm-3m (No. 225), 16 atoms in the conventional cell
Cell: a = 8.310 Å
Ba ×8 at 0.2500 0.7500 0.7500; neighbours 4 Pb at 3.60 Å, 4 Zn at 3.60 Å, 6 Ba at 4.15 Å
Zn ×4 at 0.0000 0.0000 0.0000; neighbours 8 Ba at 3.60 Å
Pb ×4 at 0.5000 0.0000 0.0000; neighbours 8 Ba at 3.60 Å
Volume 143.4 Å³ per formula unit, formation energy -2.09 eV per formula unit
Same arrangement of atoms: Ca2AuSb, Na2HgTe, Sr2CdHg, Y2CuAg